# Relaxed crystal structures (calculated, from a machine-learned potential, ±0.04 eV per atom)

### Cs2PuO4
Space group I4/mmm (No. 139), 14 atoms in the conventional cell
Cell: a = 4.353 Å, c = 14.618 Å
Cs ×4 at 0.0000 0.0000 0.3458
Pu ×2 at 0.5000 0.5000 0.5000
O ×4 at 0.0000 0.0000 0.1289
O ×4 at 0.5000 0.0000 0.5000
Volume 138.5 Å³ per formula unit, formation energy -17.67 eV per formula unit
Same arrangement of atoms: Cs2YbH4, Ba2HfO4, Ba2IrO4, K2CuH4

### CsRbO
Space group Pnma (No. 62), 12 atoms in the conventional cell
Cell: a = 7.044 Å, b = 4.740 Å, c = 9.608 Å
Cs ×4 at 0.1236 0.2500 0.1081
Rb ×4 at 0.0133 0.7500 0.3646
O ×4 at 0.2745 0.7500 0.9112
Volume 80.2 Å³ per formula unit, formation energy -3.31 eV per formula unit

### CsRbSO4
Space group P3m1 (No. 156), 14 atoms in the conventional cell
Cell: a = 6.173 Å, c = 7.974 Å
Cs ×1 at 0.0000 0.0000 0.6854
Cs ×1 at 0.6667 0.3333 0.3656
Rb ×1 at 0.3333 0.6667 0.9904
Rb ×1 at 0.0000 0.0000 0.1863
S ×1 at 0.6667 0.3333 0.9123
S ×1 at 0.3333 0.6667 0.4606
O ×3 at 0.2034 0.4068 0.3955
O ×1 at 0.6667 0.3333 0.7292
O ×3 at 0.7967 0.5935 0.9776
O ×1 at 0.3333 0.6667 0.6441
Volume 131.6 Å³ per formula unit, formation energy -14.89 eV per formula unit